## Relaxed crystal structures (calculated, ±5 kJ/mol per atom)

### CsLaS2O8
Space group P2_1/c (No. 14), 48 atoms in the conventional cell
Cell: a = 7.825 Å, b = 5.484 Å, c = 18.608 Å, β = 113.79 °
Cs ×4 at 0.5217 0.7694 0.3854
La ×4 at 0.9945 0.1880 0.8627
S ×4 at 0.7913 0.7651 0.2528
S ×4 at 0.8454 0.2562 0.0208
O ×4 at 0.2641 0.9401 0.9635
O ×4 at 0.7161 0.7876 0.1668
O ×4 at 0.2031 0.7202 0.0638
O ×4 at 0.2401 0.0097 0.7120
O ×4 at 0.7090 0.5540 0.2760
O ×4 at 0.9564 0.8109 0.9367
O ×4 at 0.1936 0.5094 0.9497
O ×4 at 0.9963 0.7158 0.2803
Volume 182.7 Å³ per formula unit, formation energy -2781 kJ/mol

---

### CsLaW2O8
Space group C2/c (No. 15), 48 atoms in the conventional cell
Cell: a = 10.880 Å, b = 10.863 Å, c = 7.704 Å, β = 130.20 °
Cs ×4 at 0.5000 0.6954 0.2500
La ×4 at 0.5000 0.2728 0.2500
W ×8 at 0.3112 0.0031 0.2721
O ×8 at 0.3174 0.9347 0.0692
O ×8 at 0.7643 0.1562 0.3573
O ×8 at 0.5251 0.1040 0.4758
O ×8 at 0.1371 0.9284 0.1987
Volume 173.9 Å³ per formula unit, formation energy -3157 kJ/mol

---

### CsLaW2
Space group P1 (No. 1), 4 atoms in the conventional cell
Cell: a = 4.301 Å, b = 4.302 Å, c = 9.690 Å, α = 90.33 °, β = 102.18 °, γ = 119.96 °
Cs ×1 at 0.8162 0.0989 0.7978
La ×1 at 0.4674 0.9183 0.2548
W ×1 at 0.9416 0.6581 0.4739
W ×1 at 0.2748 0.3246 0.4737
Volume 150.5 Å³ per formula unit, formation energy 444 kJ/mol

---

### CsLiMg6
Space group P1 (No. 1), 8 atoms in the conventional cell
Cell: a = 5.554 Å, b = 6.332 Å, c = 7.592 Å, α = 72.49 °, β = 74.85 °, γ = 64.66 °
Cs ×1 at 0.3736 0.7624 0.6281
Li ×1 at 0.9875 0.6894 0.0209
Mg ×1 at 0.9471 0.0013 0.2556
Mg ×1 at 0.9824 0.2950 0.8446
Mg ×1 at 0.0681 0.4040 0.3971
Mg ×1 at 0.5358 0.5500 0.1699
Mg ×1 at 0.6408 0.1710 0.6271
Mg ×1 at 0.4647 0.1268 0.0567
Volume 227.4 Å³ per formula unit, formation energy 130 kJ/mol